## Relaxed crystal structures (calculated, from a machine-learned potential, ±1.2 kcal/mol per atom)

TiCo2In
Space group Fm-3m (No. 225), 16 atoms in the conventional cell
Cell: a = 6.044 Å
Ti ×4; neighbours 8 Co at 2.62 Å, 6 In at 3.02 Å
In ×4; neighbours 8 Co at 2.62 Å, 6 Ti at 3.02 Å
Co ×8; neighbours 4 In at 2.62 Å, 4 Ti at 2.62 Å, 6 Co at 3.02 Å
Volume 55.2 Å³ per formula unit, formation energy -31 kcal/mol
Same arrangement of atoms: MgYbCd2, Hf2IrNi, MgSc2Ir, Nb2TcRu

Ti2CoIn
Space group Fm-3m (No. 225), 16 atoms in the conventional cell
Cell: a = 6.385 Å
Ti ×8; neighbours 4 Co at 2.76 Å, 4 In at 2.76 Å, 6 Ti at 3.19 Å
In ×4; neighbours 8 Ti at 2.76 Å, 6 Co at 3.19 Å
Co ×4; neighbours 8 Ti at 2.76 Å, 6 In at 3.19 Å
Volume 65.1 Å³ per formula unit, formation energy -15 kcal/mol
Same arrangement of atoms: Lu2PdPt, Mg2PtAg, Sc2PtCu, LiNi2Sb

TmCoIn5
Space group P4/mmm (No. 123), 7 atoms in the conventional cell
Cell: a = 4.494 Å, c = 7.348 Å
Tm ×1; neighbours 12 In at 3.17 Å, 2 Co at 3.67 Å, 4 Tm at 4.49 Å
In ×1; neighbours 8 In at 3.17 Å, 4 Tm at 3.18 Å
In ×4; neighbours 2 Co at 2.67 Å, 7 In at 2.88–3.18 Å, 2 Tm at 3.17 Å
Co ×1; neighbours 8 In at 2.67 Å, 2 Tm at 3.67 Å
Volume 148.4 Å³ per formula unit, formation energy -55 kcal/mol
Same arrangement of atoms: PuCoGa5, PrCoIn5, PrIrIn5, HoCoIn5